Crystal structures (computed, ±0.7 kcal/mol per atom)

NaLaCuTe4
Space group P4/nmm (No. 129), 14 atoms in the conventional cell, origin choice 2
Cell: a = 4.383 Å, c = 19.942 Å
Na ×2 at 0.2500 0.2500 0.1250; neighbours 8 Te at 3.24–3.54 Å, 4 Cu at 3.32 Å
La ×2 at 0.2500 0.2500 0.6072; neighbours 9 Te at 3.24–3.37 Å, 4 La at 4.38 Å
Cu ×2 at 0.2500 0.7500 0.0000; neighbours 4 Te at 2.68 Å, 4 Cu at 3.10 Å, 4 Na at 3.32 Å
Te ×4 at 0.2500 0.7500 0.2643; neighbours 4 Te at 3.10 Å, 2 La at 3.37 Å, 2 Na at 3.54 Å
Te ×2 at 0.2500 0.2500 0.9229; neighbours 4 Cu at 2.68 Å, 4 Na at 3.24 Å
Te ×2 at 0.2500 0.2500 0.4401; neighbours 5 La at 3.24–3.33 Å
Volume 191.6 Å³ per formula unit, formation energy -159 kcal/mol

CuLaNdO4
Space group C2/m (No. 12), 28 atoms in the conventional cell
Cell: a = 12.810 Å, b = 5.274 Å, c = 5.453 Å, β = 90.46 °
La ×4 at 0.1390 0.0000 0.4896; neighbours 9 O at 2.31–3.14 Å
Nd ×4 at 0.3621 0.0000 0.9846; neighbours 9 O at 2.27–3.23 Å
Cu ×2 at 0.0000 0.0000 0.0000; neighbours 6 O at 1.90–2.43 Å
Cu ×2 at 0.0000 0.5000 0.5000; neighbours 6 O at 1.91–2.38 Å
O ×8 at 0.4867 0.7526 0.2465; neighbours 2 Cu at 1.90 Å, 2 Nd at 2.50–2.66 Å, 2 La at 2.54–2.70 Å
O ×4 at 0.1881 0.0000 0.0555; neighbours 3 Nd at 2.27–2.72 Å, 1 Cu at 2.43 Å, 2 La at 2.45–3.14 Å
O ×4 at 0.3168 0.0000 0.5655; neighbours 3 La at 2.31–2.71 Å, 2 Nd at 2.35–3.23 Å, 1 Cu at 2.38 Å
Volume 92.1 Å³ per formula unit, formation energy -466 kcal/mol

CuLaNdO4
Space group I4mm (No. 107), 14 atoms in the conventional cell
Cell: a = 3.751 Å, c = 12.899 Å
La ×2 at 0.0000 0.0000 0.3608; neighbours 9 O at 2.31–2.72 Å
Nd ×2 at 0.5000 0.5000 0.1369; neighbours 9 O at 2.27–2.71 Å
Cu ×2 at 0.0000 0.0000 0.0029; neighbours 6 O at 1.88–2.45 Å
O ×2 at 0.5000 0.5000 0.3128; neighbours 1 Nd at 2.27 Å, 1 Cu at 2.45 Å, 4 La at 2.72 Å
O ×2 at 0.0000 0.0000 0.1819; neighbours 1 La at 2.31 Å, 1 Cu at 2.31 Å, 4 Nd at 2.71 Å
O ×4 at 0.5000 0.0000 0.0024; neighbours 2 Cu at 1.88 Å, 2 Nd at 2.55 Å, 2 La at 2.62 Å
Volume 90.7 Å³ per formula unit, formation energy -464 kcal/mol

SrCu2LaNdO6
Space group I4mm (No. 107), 22 atoms in the conventional cell
Cell: a = 3.828 Å, c = 19.606 Å
Sr ×2 at 0.5000 0.5000 0.6787; neighbours 9 O at 2.42–2.78 Å
La ×2 at 0.0000 0.0000 0.8191; neighbours 9 O at 2.24–2.76 Å
Nd ×2 at 0.5000 0.5000 0.5012; neighbours 8 O at 2.41–2.49 Å
Cu ×2 at 0.0000 0.0000 0.5901; neighbours 5 O at 1.93–2.24 Å
Cu ×2 at 0.5000 0.5000 0.9129; neighbours 5 O at 1.92–2.18 Å
O ×2 at 0.0000 0.0000 0.7046; neighbours 1 La at 2.24 Å, 1 Cu at 2.24 Å, 4 Sr at 2.75 Å
O ×2 at 0.5000 0.5000 0.8019; neighbours 1 Cu at 2.18 Å, 1 Sr at 2.42 Å, 4 La at 2.73 Å
O ×4 at 0.0000 0.5000 0.5756; neighbours 2 Cu at 1.93 Å, 2 Nd at 2.41 Å, 2 Sr at 2.78 Å
O ×4 at 0.5000 0.0000 0.9202; neighbours 2 Cu at 1.92 Å, 2 Nd at 2.49 Å, 2 La at 2.76 Å
Volume 143.6 Å³ per formula unit, formation energy -651 kcal/mol

---

Polymorphs of LiCu3La8O16 (±4 kcal/mol)

1) P-1, 366.3 Å³ per formula unit, relative energy 0.6 kcal/mol
   Li: 6 O at 1.86–2.35 Å
   La: 9 O at 2.34–2.77 Å
   Cu: 6 O at 1.82–2.40 Å
   O: 0 to 2 Cu at 1.82–2.40 Å, 4 to 5 La at 2.34–2.77 Å, 0 to 1 Li at 1.86–2.35 Å
2) P-1, 367.2 Å³ per formula unit, relative energy 0.0 kcal/mol
   Li: 6 O at 1.88–2.35 Å
   La: 9 O at 2.34–2.88 Å
   Cu: 6 O at 1.82–2.41 Å
   O: 0 to 2 Cu at 1.82–2.41 Å, 0 to 1 Li at 1.88–2.35 Å, 4 to 5 La at 2.34–2.88 Å
3) P1, 429.9 Å³ per formula unit, relative energy 90.9 kcal/mol
   Li: 3 O at 1.84–1.91 Å
   La: 6 to 8 O at 2.32–3.29 Å
   Cu: 2 to 3 O at 1.76–1.93 Å
   O: 0 to 1 O at 1.49 Å, 0 to 1 Li at 1.84–1.91 Å, 3 to 4 La at 2.32–3.29 Å, 0 to 2 Cu at 1.76–1.93 Å

---

Crystal structure (±5 kJ/mol per atom)

### LaCu2
Space group P6/mmm (No. 191), 3 atoms in the conventional cell
Cell: a = 4.344 Å, c = 3.780 Å
La ×1 at 0.0000 0.0000 0.0000; neighbours 12 Cu at 3.14 Å, 8 La at 3.78–4.34 Å
Cu ×2 at 0.3333 0.6667 0.5000; neighbours 3 Cu at 2.51 Å, 6 La at 3.14 Å
Volume 61.8 Å³ per formula unit, formation energy -52 kJ/mol